Relaxed crystal structures (computed, ±3 kJ/mol per atom)

### DySnO3
Space group Pm-3m (No. 221), 5 atoms in the conventional cell
Cell: a = 4.031 Å
Dy ×1 at 0.0000 0.0000 0.0000
Sn ×1 at 0.5000 0.5000 0.5000
O ×3 at 0.5000 0.5000 0.0000
Volume 65.5 Å³ per formula unit, formation energy -1095 kJ/mol
Same arrangement of atoms: SrHgO3, NiSmO3, BaIrO3, CsSnI3

---

### SrDyO3
Space group Pm-3m (No. 221), 5 atoms in the conventional cell
Cell: a = 4.224 Å
Sr ×1 at 0.0000 0.0000 0.0000
Dy ×1 at 0.5000 0.5000 0.5000
O ×3 at 0.5000 0.5000 0.0000
Volume 75.4 Å³ per formula unit, formation energy -1472 kJ/mol
Same arrangement of atoms: BaNbO3, CsCdCl3, CaScO3, BaCoO3